Relaxed crystal structures (computed, ±0.07 eV/atom)

Dy2Sb2O7
Space group Ima2 (No. 46), 44 atoms in the conventional cell
Cell: a = 7.497 Å, b = 7.087 Å, c = 10.759 Å
Dy ×4 at 0.7500 0.7442 0.7655
Dy ×4 at 0.0000 0.0000 0.5207
Sb ×4 at 0.0000 0.0000 0.9866
Sb ×4 at 0.7500 0.2788 0.7533
O ×8 at 0.5248 0.6995 0.6108
O ×4 at 0.7500 0.9576 0.9435
O ×4 at 0.7500 0.9714 0.4147
O ×8 at 0.5324 0.2119 0.8614
O ×4 at 0.7500 0.4718 0.1714
Volume 142.9 Å³ per formula unit, formation energy -2.684 eV/atom

CaLa8Se12
Space group Cc (No. 9), 84 atoms in the conventional cell
Cell: a = 12.727 Å, b = 12.727 Å, c = 14.895 Å, β = 115.28 °
Ca ×4 at 0.1044 0.6874 0.8330
La ×4 at 0.8112 0.4351 0.9996
La ×4 at 0.5851 0.8775 0.9163
La ×4 at 0.6470 0.9378 0.6663
La ×4 at 0.7520 0.6266 0.7497
La ×4 at 0.4786 0.5619 0.8325
La ×4 at 0.7699 0.3104 0.6669
La ×4 at 0.9176 0.8747 0.5828
La ×4 at 0.4376 0.6876 0.4989
Se ×4 at 0.7244 0.6747 0.9497
Se ×4 at 0.3697 0.7517 0.8844
Se ×4 at 0.9725 0.5740 0.9495
Se ×4 at 0.9325 0.4975 0.7153
Se ×4 at 0.5343 0.7495 0.7170
Se ×4 at 0.7677 0.0033 0.8827
Se ×4 at 0.6426 0.4264 0.7819
Se ×4 at 0.0582 0.6734 0.6189
Se ×4 at 0.8947 0.8252 0.7828
Se ×4 at 0.6976 0.7526 0.5478
Se ×4 at 0.8085 0.0767 0.6149
Se ×4 at 0.6017 0.5005 0.5499
Volume 545.4 Å³ per formula unit, formation energy -2.276 eV/atom

NiFeP2O8
Space group P2_1/m (No. 11), 24 atoms in the conventional cell
Cell: a = 4.675 Å, b = 5.670 Å, c = 9.588 Å, β = 90.68 °
Fe ×2 at 0.9398 0.7500 0.7284
Ni ×2 at 0.4315 0.2500 0.7788
P ×2 at 0.3936 0.7500 0.9153
P ×2 at 0.8855 0.2500 0.5970
O ×2 at 0.6774 0.2500 0.9299
O ×2 at 0.7102 0.7500 0.8933
O ×4 at 0.2385 0.9593 0.8391
O ×4 at 0.7338 0.0400 0.6695
O ×2 at 0.2107 0.2500 0.6207
O ×2 at 0.1605 0.7500 0.5589
Volume 127.1 Å³ per formula unit, formation energy -1.987 eV/atom

RbZnH2Se2BrO6
Space group P2/c (No. 13), 26 atoms in the conventional cell
Cell: a = 6.451 Å, b = 6.138 Å, c = 10.694 Å, β = 103.36 °
Rb ×2 at 0.0000 0.8309 0.2500
Zn ×2 at 0.5000 0.4493 0.2500
H ×4 at 0.0663 0.3398 0.0904
Se ×4 at 0.7053 0.3122 0.0137
Br ×2 at 0.5000 0.0511 0.2500
O ×4 at 0.9640 0.2164 0.0778
O ×4 at 0.6862 0.5130 0.1165
O ×4 at 0.2452 0.5504 0.1137
Volume 206.0 Å³ per formula unit, formation energy -1.288 eV/atom

CrTa2NO5
Space group Cmmm (No. 65), 36 atoms in the conventional cell
Cell: a = 6.583 Å, b = 6.627 Å, c = 9.169 Å
Ta ×4 at 0.0000 0.5000 0.8432
Ta ×4 at 0.5000 0.5000 0.6680
Cr ×2 at 0.5000 0.5000 0.0000
Cr ×2 at 0.0000 0.5000 0.5000
N ×4 at 0.1976 0.5000 0.0000
O ×4 at 0.5000 0.3047 0.5000
O ×8 at 0.1982 0.5000 0.3373
O ×8 at 0.5000 0.3057 0.8277
Volume 100.0 Å³ per formula unit, formation energy -2.502 eV/atom

CrC21O6
Space group P2_1/c (No. 14), 112 atoms in the conventional cell
Cell: a = 9.326 Å, b = 9.452 Å, c = 19.897 Å, β = 117.40 °
Cr ×4 at 0.5236 0.8635 0.9855
C ×4 at 0.4017 0.1008 0.7867
C ×4 at 0.3204 0.2263 0.7495
C ×4 at 0.3111 0.2415 0.6771
C ×4 at 0.4062 0.1323 0.6706
C ×4 at 0.5209 0.0277 0.6901
C ×4 at 0.4585 0.0412 0.7396
C ×4 at 0.9611 0.9945 0.0751
C ×4 at 0.0810 0.9007 0.0849
C ×4 at 0.2352 0.8642 0.1068
C ×4 at 0.2516 0.0043 0.1229
C ×4 at 0.2101 0.1403 0.1299
C ×4 at 0.0438 0.1216 0.1011
C ×4 at 0.2581 0.5366 0.8510
C ×4 at 0.1250 0.4599 0.8414
C ×4 at 0.0211 0.3503 0.8195
C ×4 at 0.1313 0.3176 0.7960
C ×4 at 0.2649 0.3352 0.7847
C ×4 at 0.3421 0.4655 0.8175
C ×4 at 0.4389 0.0610 0.8644
C ×4 at 0.7929 0.9524 0.0401
C ×4 at 0.2923 0.6800 0.8857
O ×4 at 0.4814 0.9339 0.8848
O ×4 at 0.4297 0.1570 0.9068
O ×4 at 0.7561 0.8256 0.0193
O ×4 at 0.6762 0.0375 0.0266
O ×4 at 0.4333 0.6875 0.9455
O ×4 at 0.1932 0.7737 0.8581
Volume 389.3 Å³ per formula unit, formation energy 0.317 eV/atom

La4TiO8
Space group P1 (No. 1), 78 atoms in the conventional cell
Cell: a = 7.632 Å, b = 13.165 Å, c = 13.225 Å, α = 88.69 °, β = 89.39 °, γ = 88.87 °
La: neighbours 6 to 8 O at 2.25–3.40 Å
Ti: neighbours 4 to 6 O at 1.77–2.70 Å, 0 to 1 Ti at 2.85 Å
O: neighbours 0 to 2 Ti at 1.77–2.70 Å, 0 to 5 La at 2.25–3.40 Å
Volume 221.3 Å³ per formula unit, formation energy -3.519 eV/atom

LaThN2
Space group R-3m (No. 166), 12 atoms in the conventional cell
Cell: a = 3.675 Å, c = 18.060 Å
La ×3 at 0.3333 0.6667 0.6667
Th ×3 at 0.6667 0.3333 0.8333
N ×6 at 0.3333 0.6667 0.9086
Volume 70.4 Å³ per formula unit, formation energy -1.615 eV/atom
Same arrangement of atoms: NaNdS2, Sm2AsSe, CePrO2, MgZnO2